# Crystal structures (calculated, ±5 kJ/mol per atom)

### SrCl3
Space group P2_1/m (No. 11), 8 atoms in the conventional cell
Cell: a = 5.273 Å, b = 4.500 Å, c = 8.671 Å, β = 98.73 °
Sr ×2 at 0.2968 0.7500 0.6898
Cl ×2 at 0.5927 0.2500 0.8571
Cl ×2 at 0.2402 0.2500 0.4590
Cl ×2 at 0.0866 0.2500 0.8556
Volume 101.7 Å³ per formula unit, formation energy -795 kJ/mol

---

### Na2NiCPO7
Space group P1 (No. 1), 48 atoms in the conventional cell
Cell: a = 8.189 Å, b = 8.223 Å, c = 8.741 Å, α = 91.43 °, β = 91.44 °, γ = 104.79 °
Na ×1 at 0.8918 0.8676 0.2645
Na ×1 at 0.3809 0.3655 0.2428
Na ×1 at 0.6178 0.1377 0.2699
Na ×1 at 0.1188 0.6328 0.2423
Na ×1 at 0.8957 0.3800 0.7381
Na ×1 at 0.5979 0.6365 0.7422
Na ×1 at 0.1252 0.1343 0.7477
Na ×1 at 0.7477 0.0243 0.9107
Ni ×1 at 0.9888 0.2346 0.3501
Ni ×1 at 0.4786 0.7300 0.3515
Ni ×1 at 0.0205 0.7699 0.6551
Ni ×1 at 0.5198 0.2671 0.6539
P ×1 at 0.7702 0.5151 0.4242
P ×1 at 0.2630 0.0203 0.4239
P ×1 at 0.7310 0.9798 0.5789
P ×1 at 0.2325 0.4824 0.5779
C ×1 at 0.5238 0.7637 0.0910
C ×1 at 0.0057 0.2591 0.0749
C ×1 at 0.9837 0.7413 0.9195
C ×1 at 0.4922 0.2329 0.9182
O ×1 at 0.9668 0.7331 0.0586
O ×1 at 0.4876 0.2146 0.0575
O ×1 at 0.4032 0.6504 0.1506
O ×1 at 0.8976 0.1496 0.1558
O ×1 at 0.6124 0.8614 0.2007
O ×1 at 0.1140 0.3666 0.1559
O ×1 at 0.3136 0.8855 0.3276
O ×1 at 0.8370 0.3834 0.3331
O ×1 at 0.6359 0.5628 0.3244
O ×1 at 0.1400 0.0899 0.3209
O ×1 at 0.8073 0.0473 0.4290
O ×1 at 0.2997 0.5506 0.4226
O ×1 at 0.9195 0.6732 0.4589
O ×1 at 0.4215 0.1696 0.4600
O ×1 at 0.5787 0.8260 0.5409
O ×1 at 0.0830 0.3205 0.5396
O ×1 at 0.1818 0.9555 0.5721
O ×1 at 0.6995 0.4465 0.5771
O ×1 at 0.8557 0.9220 0.6852
O ×1 at 0.1608 0.6024 0.6716
O ×1 at 0.6803 0.1168 0.6741
O ×1 at 0.3640 0.4252 0.6731
O ×1 at 0.8874 0.6431 0.8162
O ×1 at 0.3940 0.1385 0.8151
O ×1 at 0.6050 0.3497 0.8513
O ×1 at 0.1000 0.8528 0.8529
O ×1 at 0.5540 0.7791 0.9552
O ×1 at 0.9919 0.2470 0.9321
Volume 142.2 Å³ per formula unit, formation energy -2244 kJ/mol

---

### CsK2As
Space group R-3m (No. 166), 12 atoms in the conventional cell
Cell: a = 5.789 Å, c = 14.150 Å
Cs ×3 at 0.0000 0.0000 0.5000
K ×6 at 0.6667 0.3333 0.5827
As ×3 at 0.6667 0.3333 0.3333
Volume 137.0 Å³ per formula unit, formation energy -156 kJ/mol

---

### TbTaRu2
Space group Fm-3m (No. 225), 16 atoms in the conventional cell
Cell: a = 6.501 Å
Tb ×4 at 0.0000 0.0000 0.5000
Ta ×4 at 0.5000 0.0000 0.5000
Ru ×8 at 0.7500 0.2500 0.2500
Volume 68.7 Å³ per formula unit, formation energy -123 kJ/mol
Same arrangement of atoms: TmPt2Cd, PmYRh2, LaAg2Al, NpRh2In